Crystal structures (calculated, machine-learned potential, ±1.2 kcal/mol per atom)

In2H6C5O11
Space group P2_1/c (No. 14), 96 atoms in the conventional cell
Cell: a = 8.517 Å, b = 10.733 Å, c = 12.885 Å, β = 114.09 °
In ×4 at 0.6475 0.6178 0.7795
In ×4 at 0.0654 0.7391 0.8281
H ×4 at 0.9290 0.5153 0.7881
H ×4 at 0.5424 0.3363 0.5522
H ×4 at 0.8422 0.8927 0.0244
H ×4 at 0.6528 0.9029 0.5703
H ×4 at 0.1370 0.5965 0.0522
H ×4 at 0.2545 0.5658 0.6237
C ×4 at 0.6135 0.4035 0.6183
C ×4 at 0.8493 0.8294 0.9598
C ×4 at 0.7189 0.8351 0.6372
C ×4 at 0.2581 0.5904 0.0414
C ×4 at 0.2560 0.6245 0.6934
O ×4 at 0.1141 0.6413 0.6995
O ×4 at 0.7237 0.7579 0.9125
O ×4 at 0.9102 0.5866 0.8277
O ×4 at 0.2250 0.8933 0.8301
O ×4 at 0.5299 0.4891 0.6391
O ×4 at 0.2770 0.6556 0.9662
O ×4 at 0.6269 0.4824 0.8957
O ×4 at 0.3955 0.6715 0.7608
O ×4 at 0.8792 0.8482 0.6914
O ×4 at 0.9839 0.8376 0.9423
O ×4 at 0.6263 0.7519 0.6516
Volume 268.8 Å³ per formula unit, formation energy -651 kcal/mol

---

InH4CSeO7
Space group P-1 (No. 2), 28 atoms in the conventional cell
Cell: a = 5.227 Å, b = 6.828 Å, c = 9.366 Å, α = 101.86 °, β = 103.14 °, γ = 106.45 °
In ×2 at 0.8855 0.9614 0.6718
H ×2 at 0.1981 0.7120 0.6110
H ×2 at 0.1276 0.6868 0.7642
H ×2 at 0.6176 0.3106 0.0099
H ×2 at 0.8845 0.5169 0.0912
C ×2 at 0.1463 0.0831 0.0179
Se ×2 at 0.4618 0.6720 0.3585
O ×2 at 0.0516 0.7057 0.6627
O ×2 at 0.4647 0.7229 0.5437
O ×2 at 0.2167 0.1328 0.9067
O ×2 at 0.7065 0.8436 0.8453
O ×2 at 0.7780 0.2342 0.7253
O ×2 at 0.7761 0.8748 0.4072
O ×2 at 0.8130 0.3636 0.0706
Volume 149.4 Å³ per formula unit, formation energy -405 kcal/mol

---

InH39Si4C14O
Space group P-1 (No. 2), 118 atoms in the conventional cell
Cell: a = 9.100 Å, b = 11.852 Å, c = 11.925 Å, α = 87.87 °, β = 70.07 °, γ = 68.17 °
In ×2 at 0.5061 0.0067 0.3554
Si ×2 at 0.8740 0.8201 0.1550
Si ×2 at 0.5442 0.7655 0.1930
Si ×2 at 0.4681 0.2951 0.2890
Si ×2 at 0.1379 0.2330 0.3675
H ×2 at 0.7591 0.9815 0.4379
H ×2 at 0.6840 0.7706 0.3310
H ×2 at 0.8924 0.9946 0.2558
H ×2 at 0.9934 0.8540 0.3057
H ×2 at 0.0916 0.8924 0.1639
H ×2 at 0.8244 0.8490 0.9608
H ×2 at 0.7542 0.9908 0.0435
H ×2 at 0.9725 0.9088 0.9664
H ×2 at 0.1592 0.6591 0.0628
H ×2 at 0.0361 0.6098 0.1877
H ×2 at 0.0066 0.6082 0.0493
H ×2 at 0.2824 0.8260 0.3757
H ×2 at 0.2883 0.7178 0.2746
H ×2 at 0.4110 0.6704 0.3676
H ×2 at 0.7490 0.5480 0.1498
H ×2 at 0.6020 0.5759 0.0761
H ×2 at 0.7735 0.6223 0.0178
H ×2 at 0.5485 0.8907 0.0192
H ×2 at 0.3889 0.8311 0.0536
H ×2 at 0.3582 0.9600 0.1411
H ×2 at 0.4025 0.1487 0.2010
H ×2 at 0.5337 0.4007 0.4280
H ×2 at 0.3411 0.3833 0.5039
H ×2 at 0.5351 0.2572 0.4747
H ×2 at 0.7760 0.1633 0.2194
H ×2 at 0.7065 0.1986 0.0964
H ×2 at 0.7413 0.3086 0.1682
H ×2 at 0.3388 0.4181 0.1475
H ×2 at 0.2287 0.4898 0.2955
H ×2 at 0.4262 0.4961 0.2130
H ×2 at 0.1349 0.2627 0.5749
H ×2 at 0.0767 0.4030 0.5139
H ×2 at 0.9302 0.3315 0.5672
H ×2 at 0.9256 0.1390 0.4189
H ×2 at 0.1033 0.0547 0.2939
H ×2 at 0.1105 0.0359 0.4391
H ×2 at 0.0398 0.4269 0.2732
H ×2 at 0.0638 0.3001 0.1859
H ×2 at 0.8877 0.3598 0.3193
C ×2 at 0.6629 0.8266 0.2580
C ×2 at 0.9695 0.8978 0.2279
C ×2 at 0.8540 0.8995 0.0191
C ×2 at 0.0326 0.6594 0.1090
C ×2 at 0.3649 0.7431 0.3144
C ×2 at 0.6804 0.6142 0.1010
C ×2 at 0.4522 0.8722 0.0927
C ×2 at 0.3733 0.1779 0.2955
C ×2 at 0.4683 0.3379 0.4383
C ×2 at 0.6934 0.2353 0.1836
C ×2 at 0.3540 0.4375 0.2308
C ×2 at 0.0637 0.3148 0.5200
C ×2 at 0.0639 0.1033 0.3817
C ×2 at 0.0231 0.3403 0.2777
O ×2 at 0.6387 0.0254 0.4698
Volume 558.2 Å³ per formula unit, formation energy -342 kcal/mol

* * *

Polymorphs of CaIn (±1.3 kJ/mol)

1) I4/mmm, 55.8 Å³ per formula unit, energy above the lowest 0.0 kJ/mol; a = 7.341 Å, c = 8.280 Å
   Ca (0.500, 0.000, 0.750): 8 In at 3.33 Å, 6 Ca at 3.69–4.14 Å
   Ca (0.500, 0.500, 0.210): 8 In at 3.31–3.39 Å, 5 Ca at 3.47–3.69 Å
   In (0.780, 0.780, 0.000): 2 In at 3.22 Å, 8 Ca at 3.31–3.39 Å

2) Pm-3m, 55.9 Å³ per formula unit, energy above the lowest 1.2 kJ/mol; a = 3.824 Å
   Ca (0.500, 0.500, 0.500): 8 In at 3.31 Å, 6 Ca at 3.82 Å
   In (0.000, 0.000, 0.000): 8 Ca at 3.31 Å

* * *

Crystal structures (±1.2 kcal/mol per atom)

### Li2CaIn
Space group Fm-3m (No. 225), 16 atoms in the conventional cell
Cell: a = 7.037 Å
Li ×8 at 0.7500 0.2500 0.7500; neighbours 4 In at 3.05 Å, 4 Ca at 3.05 Å
Ca ×4 at 0.0000 0.5000 0.0000; neighbours 8 Li at 3.05 Å, 6 In at 3.52 Å
In ×4 at 0.0000 0.0000 0.0000; neighbours 8 Li at 3.05 Å, 6 Ca at 3.52 Å
Volume 87.1 Å³ per formula unit, formation energy -27 kcal/mol
Same arrangement of atoms: PrYZn2, YLuCd2, ScNi2In, Li2SrPb

### YTmRh2
Space group Fm-3m (No. 225), 16 atoms in the conventional cell
Cell: a = 6.743 Å
Y ×4 at 0.5000 0.5000 0.0000; neighbours 8 Rh at 2.92 Å, 6 Tm at 3.37 Å
Tm ×4 at 0.5000 0.5000 0.5000; neighbours 8 Rh at 2.92 Å, 6 Y at 3.37 Å
Rh ×8 at 0.2500 0.2500 0.2500; neighbours 4 Tm at 2.92 Å, 4 Y at 2.92 Å, 6 Rh at 3.37 Å
Volume 76.7 Å³ per formula unit, formation energy -82 kcal/mol
Same arrangement of atoms: NbMnRu2, LiSc2Pt, Lu2RuIr, LiTiIr2

### Li2NiFeO4
Space group Cm (No. 8), 32 atoms in the conventional cell
Cell: a = 9.285 Å, b = 4.007 Å, c = 8.026 Å, β = 115.58 °
Li ×2 at 0.2525 0.0000 0.8762; neighbours 6 O at 2.01–2.24 Å
Li ×2 at 0.7481 0.5000 0.3741; neighbours 6 O at 2.01–2.22 Å
Li ×2 at 0.0054 0.5000 0.7520; neighbours 6 O at 2.00–2.36 Å
Li ×2 at 0.9954 0.5000 0.2485; neighbours 6 O at 2.01–2.33 Å
Fe ×2 at 0.2494 0.5000 0.6260; neighbours 6 O at 1.97–2.02 Å
Fe ×2 at 0.7508 0.0000 0.1240; neighbours 6 O at 1.98–2.03 Å
Ni ×2 at 0.9978 0.0000 0.4990; neighbours 6 O at 1.88–2.01 Å
Ni ×2 at 0.5021 0.5000 0.0009; neighbours 6 O at 1.93–2.08 Å
O ×2 at 0.9871 0.0000 0.2526; neighbours 2 Ni at 1.94–2.08 Å, 1 Fe at 1.98 Å, 3 Li at 2.01–2.19 Å
O ×2 at 0.9849 0.0000 0.7335; neighbours 2 Ni at 1.94–2.08 Å, 1 Fe at 1.97 Å, 3 Li at 2.01–2.24 Å
O ×2 at 0.5145 0.0000 0.0072; neighbours 1 Fe at 1.98 Å, 2 Ni at 2.01 Å, 3 Li at 2.01–2.19 Å
O ×2 at 0.0126 0.5000 0.5064; neighbours 1 Fe at 1.98 Å, 3 Li at 2.00–2.22 Å, 2 Ni at 2.01 Å
O ×2 at 0.7732 0.0000 0.3869; neighbours 1 Ni at 1.88 Å, 3 Li at 2.01–2.33 Å, 2 Fe at 2.02 Å
O ×2 at 0.2710 0.5000 0.8851; neighbours 1 Ni at 1.94 Å, 2 Fe at 2.00 Å, 3 Li at 2.01–2.22 Å
O ×2 at 0.2232 0.0000 0.6120; neighbours 1 Ni at 1.89 Å, 2 Fe at 2.02 Å, 3 Li at 2.02–2.36 Å
O ×2 at 0.7320 0.5000 0.1155; neighbours 1 Ni at 1.93 Å, 2 Fe at 2.01 Å, 3 Li at 2.01–2.21 Å
Volume 67.3 Å³ per formula unit, formation energy -321 kcal/mol

### Sr6FeC2N7
Space group P2_12_12 (No. 18), 32 atoms in the conventional cell
Cell: a = 9.894 Å, b = 14.645 Å, c = 3.830 Å
Sr ×4 at 0.0700 0.1100 0.5566; neighbours 6 N at 2.58–3.11 Å
Sr ×4 at 0.2558 0.4435 0.9468; neighbours 6 N at 2.55–3.15 Å
Sr ×4 at 0.6006 0.8326 0.9896; neighbours 6 N at 2.51–2.99 Å
Fe ×2 at 0.0000 0.5000 0.4805; neighbours 2 N at 1.87 Å
C ×4 at 0.2245 0.2808 0.3223; neighbours 2 N at 1.23 Å
N ×4 at 0.1698 0.5561 0.4765; neighbours 1 Fe at 1.87 Å, 5 Sr at 2.51–2.75 Å
N ×4 at 0.6729 0.6920 0.4744; neighbours 1 C at 1.24 Å, 5 Sr at 2.69–2.94 Å
N ×4 at 0.8690 0.7480 0.1406; neighbours 1 C at 1.23 Å, 5 Sr at 2.63–3.15 Å
N ×2 at 0.0000 0.0000 0.0621; neighbours 6 Sr at 2.55–2.61 Å
Volume 277.5 Å³ per formula unit, formation energy -283 kcal/mol

### LiMnP2O8
Space group Cc (No. 9), 48 atoms in the conventional cell
Cell: a = 9.042 Å, b = 8.177 Å, c = 8.755 Å, β = 116.65 °
Li ×4 at 0.8867 0.2222 0.5047; neighbours 4 O at 1.80–2.15 Å
Mn ×4 at 0.0002 0.3492 0.2515; neighbours 6 O at 1.82–1.91 Å
P ×4 at 0.2309 0.4370 0.6465; neighbours 4 O at 1.47–1.58 Å
P ×4 at 0.2777 0.9214 0.8497; neighbours 4 O at 1.51–1.59 Å
O ×4 at 0.8937 0.3329 0.0097; neighbours 1 P at 1.51 Å, 1 Mn at 1.90 Å
O ×4 at 0.1440 0.4932 0.7555; neighbours 1 P at 1.55 Å, 1 Mn at 1.82 Å
O ×4 at 0.3192 0.5659 0.6039; neighbours 1 P at 1.47 Å, 1 Li at 1.80 Å
O ×4 at 0.0898 0.3458 0.4902; neighbours 1 P at 1.58 Å, 1 Mn at 1.87 Å, 1 Li at 2.15 Å
O ×4 at 0.8453 0.1991 0.2652; neighbours 1 P at 1.56 Å, 1 Mn at 1.91 Å, 1 Li at 1.97 Å
O ×4 at 0.2281 0.0883 0.9078; neighbours 1 P at 1.59 Å, 1 Li at 2.02 Å
O ×4 at 0.1284 0.1793 0.2384; neighbours 1 P at 1.51 Å, 1 Mn at 1.85 Å
O ×4 at 0.3509 0.9794 0.7326; neighbours 1 P at 1.52 Å, 1 Mn at 1.90 Å
Volume 144.6 Å³ per formula unit, formation energy -574 kcal/mol

### NaSbCl6
Space group P4_2/m (No. 84), 16 atoms in the conventional cell
Cell: a = 6.275 Å, c = 10.616 Å
Na ×2 at 0.5000 0.5000 0.7500; neighbours 8 Cl at 2.78–3.21 Å
Sb ×2 at 0.0000 0.5000 0.5000; neighbours 6 Cl at 2.37 Å
Cl ×4 at 0.2839 0.6899 0.0000; neighbours 1 Sb at 2.37 Å, 2 Na at 3.21 Å
Cl ×8 at 0.7219 0.8498 0.1572; neighbours 1 Sb at 2.37 Å, 1 Na at 2.78 Å
Volume 209.0 Å³ per formula unit, formation energy -219 kcal/mol

### MnH12P3NO7
Space group P2_1/c (No. 14), 96 atoms in the conventional cell
Cell: a = 7.391 Å, b = 15.014 Å, c = 9.886 Å, β = 117.25 °
Mn ×4 at 0.5167 0.3279 0.4086; neighbours 6 O at 2.13–2.20 Å
P ×4 at 0.4046 0.3515 0.0478; neighbours 2 H at 1.40 Å, 2 O at 1.50 Å
P ×4 at 0.7561 0.1673 0.3128; neighbours 2 H at 1.40 Å, 2 O at 1.50 Å
P ×4 at 0.0794 0.4286 0.2680; neighbours 2 H at 1.40 Å, 2 O at 1.50–1.52 Å
H ×4 at 0.3394 0.0021 0.0488; neighbours 1 O at 0.97 Å
H ×4 at 0.7430 0.4613 0.3444; neighbours 1 O at 0.98 Å
H ×4 at 0.6839 0.5653 0.0105; neighbours 1 P at 1.40 Å
H ×4 at 0.1842 0.1452 0.0544; neighbours 1 N at 1.03 Å
H ×4 at 0.0511 0.6283 0.1048; neighbours 1 P at 1.40 Å
H ×4 at 0.6250 0.3924 0.8342; neighbours 1 P at 1.41 Å
H ×4 at 0.9411 0.9051 0.8623; neighbours 1 N at 1.03 Å
H ×4 at 0.9761 0.3067 0.5455; neighbours 1 N at 1.03 Å
H ×4 at 0.8634 0.9699 0.3336; neighbours 1 P at 1.40 Å
H ×4 at 0.3861 0.8692 0.3804; neighbours 1 P at 1.40 Å
H ×4 at 0.9900 0.3484 0.1954; neighbours 1 P at 1.40 Å
H ×4 at 0.8088 0.6875 0.2861; neighbours 1 N at 1.03 Å
N ×4 at 0.1018 0.1557 0.1128; neighbours 4 H at 1.03 Å
O ×4 at 0.3653 0.5441 0.6249; neighbours 2 H at 0.97 Å, 1 Mn at 2.20 Å
O ×4 at 0.0765 0.5153 0.7143; neighbours 1 P at 1.50 Å
O ×4 at 0.7580 0.2543 0.3900; neighbours 1 P at 1.51 Å, 1 Mn at 2.18 Å
O ×4 at 0.6435 0.7092 0.0864; neighbours 1 P at 1.51 Å, 1 Mn at 2.15 Å
O ×4 at 0.7297 0.5928 0.5860; neighbours 1 P at 1.52 Å, 1 Mn at 2.20 Å
O ×4 at 0.2938 0.6686 0.3521; neighbours 1 P at 1.50 Å, 1 Mn at 2.13 Å
O ×4 at 0.6613 0.8207 0.3367; neighbours 1 P at 1.50 Å, 1 Mn at 2.17 Å
Volume 243.8 Å³ per formula unit, formation energy -627 kcal/mol

### Pd3Zn10
Space group Cm (No. 8), 52 atoms in the conventional cell
Cell: a = 9.044 Å, b = 12.823 Å, c = 7.797 Å, β = 124.60 °
Zn ×2 at 0.9952 0.0000 0.8038; neighbours 7 Zn at 2.59–2.81 Å, 5 Pd at 2.69–2.74 Å
Zn ×2 at 0.2394 0.0000 0.2397; neighbours 9 Zn at 2.62–2.99 Å, 4 Pd at 2.65–3.20 Å
Zn ×4 at 0.8872 0.1126 0.9956; neighbours 8 Zn at 2.63–2.99 Å, 4 Pd at 2.65–2.72 Å
Zn ×2 at 0.7481 0.0000 0.4074; neighbours 6 Zn at 2.59–2.69 Å, 4 Pd at 2.62–2.78 Å
Zn ×4 at 0.6200 0.6320 0.6458; neighbours 7 Zn at 2.60–2.87 Å, 4 Pd at 2.64–3.04 Å
Zn ×2 at 0.3471 0.0000 0.6372; neighbours 2 Pd at 2.56–2.65 Å, 9 Zn at 2.61–2.90 Å
Zn ×4 at 0.4995 0.8623 0.3438; neighbours 3 Pd at 2.55–2.67 Å, 8 Zn at 2.67–3.04 Å
Zn ×4 at 0.4502 0.8105 0.9683; neighbours 7 Zn at 2.63–2.92 Å, 3 Pd at 2.63–2.71 Å
Zn ×4 at 0.5597 0.1804 0.7175; neighbours 4 Pd at 2.55–2.78 Å, 7 Zn at 2.60–3.02 Å
Zn ×4 at 0.8157 0.1734 0.2761; neighbours 8 Zn at 2.58–2.94 Å, 3 Pd at 2.60–2.79 Å
Zn ×2 at 0.3544 0.0000 0.9969; neighbours 10 Zn at 2.59–2.87 Å, 2 Pd at 2.73 Å
Zn ×4 at 0.6754 0.6760 0.3580; neighbours 3 Pd at 2.56–2.72 Å, 9 Zn at 2.58–3.04 Å
Zn ×2 at 0.6464 0.0000 0.0094; neighbours 11 Zn at 2.59–3.02 Å, 2 Pd at 2.73 Å
Pd ×4 at 0.3226 0.3184 0.6376; neighbours 11 Zn at 2.55–3.04 Å, 2 Pd at 2.91 Å
Pd ×2 at 0.9998 0.0000 0.3341; neighbours 12 Zn at 2.64–2.73 Å
Pd ×2 at 0.6385 0.0000 0.6546; neighbours 11 Zn at 2.55–3.20 Å, 2 Pd at 2.91 Å
Pd ×4 at 0.1853 0.8288 0.0158; neighbours 11 Zn at 2.56–2.73 Å, 1 Pd at 2.91 Å
Volume 186.1 Å³ per formula unit, formation energy -115 kcal/mol